Relaxed crystal structures (calculated, from a machine-learned potential, ±0.05 eV per atom)

### SmB3O6
Space group Pnma (No. 62), 160 atoms in the conventional cell
Cell: a = 16.035 Å, b = 7.430 Å, c = 12.337 Å
Sm ×4 at 0.1211 0.7500 0.4946
Sm ×4 at 0.6702 0.2500 0.9313
Sm ×4 at 0.5474 0.2500 0.5874
Sm ×4 at 0.3736 0.2500 0.2745
B ×8 at 0.2824 0.9289 0.6865
B ×8 at 0.6547 0.9243 0.4817
B ×8 at 0.3892 0.9227 0.8547
B ×8 at 0.9409 0.5735 0.8451
B ×8 at 0.7571 0.5687 0.1295
B ×8 at 0.5288 0.0616 0.8199
O ×8 at 0.8698 0.5737 0.7659
O ×4 at 0.5485 0.2500 0.3944
O ×8 at 0.4500 0.4372 0.8753
O ×4 at 0.3387 0.2500 0.4642
O ×8 at 0.7240 0.5162 0.7314
O ×8 at 0.0720 0.9464 0.0672
O ×4 at 0.9208 0.7500 0.6094
O ×8 at 0.3342 0.5609 0.4337
O ×8 at 0.3146 0.5342 0.9201
O ×8 at 0.9060 0.4632 0.3745
O ×4 at 0.7253 0.7500 0.1382
O ×8 at 0.7187 0.5592 0.3993
O ×4 at 0.7455 0.2500 0.3526
O ×8 at 0.5185 0.5195 0.7087
O ×4 at 0.9394 0.7500 0.3006
Volume 91.9 Å³ per formula unit, formation energy -31.03 eV per formula unit

### Pb3Dy14S24
Space group C2 (No. 5), 82 atoms in the conventional cell
Cell: a = 11.843 Å, b = 8.285 Å, c = 18.778 Å, β = 108.37 °
Dy ×4 at 0.4568 0.7499 0.8058
Dy ×4 at 0.1790 0.0070 0.9626
Dy ×4 at 0.1241 0.7420 0.1219
Dy ×4 at 0.2892 0.2516 0.4651
Dy ×4 at 0.8376 0.0024 0.2895
Dy ×4 at 0.6685 0.1247 0.8381
Dy ×4 at 0.0084 0.4980 0.6316
Pb ×4 at 0.1644 0.8787 0.3294
Pb ×2 at 0.0000 0.1235 0.5000
S ×4 at 0.8989 0.0591 0.9159
S ×4 at 0.6588 0.8234 0.9182
S ×4 at 0.5637 0.0621 0.2435
S ×4 at 0.8910 0.6936 0.0367
S ×4 at 0.8238 0.3166 0.2449
S ×4 at 0.8054 0.4279 0.8672
S ×4 at 0.0289 0.9338 0.8037
S ×4 at 0.2463 0.0591 0.5887
S ×4 at 0.0619 0.1884 0.3650
S ×4 at 0.4960 0.3098 0.5842
S ×4 at 0.2752 0.1856 0.2897
S ×4 at 0.1418 0.4397 0.5345
Volume 874.2 Å³ per formula unit, formation energy -85.19 eV per formula unit

### Ni2Ga
Space group P6_3/mmc (No. 194), 6 atoms in the conventional cell
Cell: a = 4.019 Å, c = 4.977 Å
Ga ×2 at 0.3333 0.6667 0.2500
Ni ×2 at 0.0000 0.0000 0.0000
Ni ×2 at 0.6667 0.3333 0.2500
Volume 34.8 Å³ per formula unit, formation energy -1.14 eV per formula unit

### Mg2SnIrO6
Space group P2_1/c (No. 14), 20 atoms in the conventional cell
Cell: a = 5.197 Å, b = 5.311 Å, c = 9.172 Å, β = 124.21 °
Mg ×4 at 0.7408 0.5456 0.2396
Sn ×2 at 0.0000 0.0000 0.5000
Ir ×2 at 0.5000 0.0000 0.0000
O ×4 at 0.1200 0.0845 0.7515
O ×4 at 0.7378 0.3204 0.4189
O ×4 at 0.3937 0.3228 0.0587
Volume 104.7 Å³ per formula unit, formation energy -19.80 eV per formula unit

Relaxed crystal structures (±5 kJ/mol per atom)

CaFe2O4
Space group C2/m (No. 12), 28 atoms in the conventional cell
Cell: a = 13.902 Å, b = 2.965 Å, c = 9.152 Å, β = 120.70 °
Ca ×4 at 0.1156 0.5000 0.6586
Fe ×4 at 0.4102 0.0000 0.7130
Fe ×4 at 0.3403 0.5000 0.9779
O ×4 at 0.6586 0.5000 0.2369
O ×4 at 0.5593 0.0000 0.8915
O ×4 at 0.4316 0.5000 0.5722
O ×4 at 0.2206 0.0000 0.8636
Volume 81.1 Å³ per formula unit, formation energy -1415 kJ/mol

Cd3Al
Space group I4/mmm (No. 139), 8 atoms in the conventional cell
Cell: a = 4.334 Å, c = 8.679 Å
Al ×2 at 0.5000 0.5000 0.5000
Cd ×4 at 0.0000 0.5000 0.2500
Cd ×2 at 0.0000 0.0000 0.5000
Volume 81.5 Å³ per formula unit, formation energy 44 kJ/mol